Crystal structure (computed, ±3 kJ/mol per atom)

KNaBi2O6
Space group Pmn2_1 (No. 31), 20 atoms in the conventional cell
Cell: a = 8.112 Å, b = 5.778 Å, c = 5.744 Å
K ×2 at 0.0000 0.2730 0.4954
Na ×2 at 0.5000 0.2043 0.5153
Bi ×4 at 0.7493 0.2519 0.0009
O ×2 at 0.5000 0.7821 0.4332
O ×2 at 0.0000 0.7381 0.6000
O ×4 at 0.7975 0.5448 0.2016
O ×4 at 0.2921 0.9778 0.7756
Volume 134.6 Å³ per formula unit, formation energy -1146 kJ/mol